# Relaxed crystal structures (computed, ±0.05 eV/atom)

TbHfO4
Space group I4_1/a (No. 88), 24 atoms in the conventional cell, origin choice 2
Cell: a = 5.138 Å, c = 10.406 Å
Tb ×4 at 0.0000 0.7500 0.3750; neighbours 8 O at 2.19–2.31 Å
Hf ×4 at 0.0000 0.2500 0.1250; neighbours 8 O at 2.06–2.40 Å
O ×16 at 0.2677 0.0031 0.2689; neighbours 2 Hf at 2.06–2.40 Å, 2 Tb at 2.19–2.31 Å
Volume 68.7 Å³ per formula unit, formation energy -3.578 eV/atom

---

YbBO3
Space group Ama2 (No. 40), 20 atoms in the conventional cell
Cell: a = 8.382 Å, b = 6.350 Å, c = 4.239 Å
Yb ×4 at 0.0000 0.5000 0.4373; neighbours 8 O at 2.21–2.76 Å
B ×4 at 0.7500 0.6374 0.8688; neighbours 3 O at 1.36–1.38 Å
O ×8 at 0.8982 0.6706 0.0024; neighbours 1 B at 1.38 Å, 3 Yb at 2.28–2.76 Å
O ×4 at 0.7500 0.0713 0.0626; neighbours 1 B at 1.36 Å, 2 Yb at 2.21 Å
Volume 56.4 Å³ per formula unit, formation energy -3.249 eV/atom

---

Ho2Hf2O7
Space group Fd-3m (No. 227), 88 atoms in the conventional cell, origin choice 2
Cell: a = 10.415 Å
Ho ×16 at 0.2500 0.7500 0.5000; neighbours 8 O at 2.25–2.49 Å
Hf ×16 at 0.0000 0.0000 0.5000; neighbours 6 O at 2.06 Å
O ×48 at 0.1250 0.9105 0.6250; neighbours 2 Hf at 2.06 Å, 2 Ho at 2.49 Å
O ×8 at 0.1250 0.6250 0.6250; neighbours 4 Ho at 2.25 Å
Volume 141.2 Å³ per formula unit, formation energy -3.887 eV/atom
Same arrangement of atoms: Pb2Ho2O7, Er2Hf2O7, Dy2Sn2O7, Tm2Ru2O7

---

Fe2S3O21
Space group P1 (No. 1), 104 atoms in the conventional cell
Cell: a = 9.850 Å, b = 10.052 Å, c = 17.428 Å, α = 89.04 °, β = 86.83 °, γ = 61.38 °
Fe: neighbours 3 to 6 O at 1.58–2.08 Å
S: neighbours 4 O at 1.41–1.70 Å
O: neighbours 0 to 1 S at 1.41–1.70 Å, 0 to 1 Fe at 1.58–2.08 Å, 0 to 1 O at 1.20–1.45 Å
Volume 378.1 Å³ per formula unit, formation energy -0.590 eV/atom

---

Cs2TlHgI6
Space group Fm-3m (No. 225), 40 atoms in the conventional cell
Cell: a = 11.949 Å
Cs ×8 at 0.2500 0.2500 0.2500; neighbours 12 I at 4.23 Å
Tl ×4 at 0.0000 0.0000 0.5000; neighbours 6 I at 3.03 Å
Hg ×4 at 0.0000 0.0000 0.0000; neighbours 6 I at 2.94 Å
I ×24 at 0.7540 0.0000 0.0000; neighbours 1 Hg at 2.94 Å, 1 Tl at 3.03 Å, 4 Cs at 4.23 Å
Volume 426.6 Å³ per formula unit, formation energy -0.923 eV/atom
Same arrangement of atoms: TbEu2VO6, Sr2ScReO6, Rb2AgLuCl6, Ca2ScNbO6

---

CuCdSb
Space group F-43m (No. 216), 12 atoms in the conventional cell
Cell: a = 6.441 Å
Cd ×4 at 0.2500 0.2500 0.7500; neighbours 4 Sb at 2.79 Å, 4 Cu at 2.79 Å
Cu ×4 at 0.0000 0.5000 0.0000; neighbours 4 Cd at 2.79 Å, 6 Sb at 3.22 Å
Sb ×4 at 0.0000 0.5000 0.5000; neighbours 4 Cd at 2.79 Å, 6 Cu at 3.22 Å
Volume 66.8 Å³ per formula unit, formation energy 0.220 eV/atom
Same arrangement of atoms: MnPdTe, NaCaAs, MnPtSn, TiVW